Relaxed crystal structure (calculated, machine-learned potential, ±3 kJ/mol per atom)

Mn6O5F7
Space group P1 (No. 1), 36 atoms in the conventional cell
Cell: a = 4.619 Å, b = 5.651 Å, c = 15.223 Å, α = 90.22 °, β = 91.30 °, γ = 92.49 °
Mn ×1 at 0.9280 0.8413 0.4156; neighbours 3 O at 1.81–2.12 Å, 3 F at 1.94–2.41 Å
Mn ×1 at 0.9995 0.1576 0.2471; neighbours 4 F at 2.03–2.18 Å, 2 O at 2.11–2.19 Å
Mn ×1 at 0.0128 0.8183 0.0798; neighbours 3 O at 2.03–2.06 Å, 3 F at 2.06–2.33 Å
Mn ×1 at 0.0107 0.8496 0.7411; neighbours 3 O at 1.88–1.95 Å, 3 F at 1.99–2.15 Å
Mn ×1 at 0.9525 0.1536 0.5795; neighbours 2 O at 1.83–1.88 Å, 4 F at 1.93–2.20 Å
Mn ×1 at 0.9917 0.1339 0.9126; neighbours 2 O at 1.83–1.85 Å, 4 F at 2.02–2.20 Å
Mn ×1 at 0.4818 0.6773 0.5890; neighbours 3 O at 1.85–2.00 Å, 3 F at 2.07–2.11 Å
Mn ×1 at 0.5247 0.6619 0.9225; neighbours 2 O at 1.83–1.87 Å, 4 F at 1.95–2.16 Å
Mn ×1 at 0.5115 0.6384 0.2474; neighbours 3 O at 1.88–1.91 Å, 3 F at 2.03–2.11 Å, 1 Mn at 2.81 Å
Mn ×1 at 0.5057 0.3825 0.0886; neighbours 3 O at 1.80–1.83 Å, 3 F at 1.96–2.03 Å, 1 Mn at 2.81 Å
Mn ×1 at 0.5014 0.3496 0.4258; neighbours 2 O at 1.85–1.87 Å, 4 F at 2.00–2.13 Å
Mn ×1 at 0.5157 0.3316 0.7528; neighbours 4 F at 2.04–2.15 Å, 2 O at 2.10–2.32 Å
O ×1 at 0.7599 0.8600 0.3076; neighbours 3 Mn at 1.81–2.19 Å
O ×1 at 0.7657 0.9013 0.6390; neighbours 3 Mn at 1.88–1.93 Å
O ×1 at 0.7906 0.8838 0.9654; neighbours 3 Mn at 1.83–2.04 Å
O ×1 at 0.7308 0.1269 0.4783; neighbours 3 Mn at 1.83–2.12 Å
O ×1 at 0.8202 0.0999 0.8037; neighbours 3 Mn at 1.83–2.10 Å
O ×1 at 0.7415 0.5948 0.1466; neighbours 3 Mn at 1.80–2.03 Å
O ×1 at 0.6862 0.6181 0.4773; neighbours 3 Mn at 1.87–2.00 Å
O ×1 at 0.3260 0.6146 0.0268; neighbours 3 Mn at 1.83–2.06 Å
O ×1 at 0.2880 0.3988 0.1848; neighbours 3 Mn at 1.80–2.11 Å
O ×1 at 0.2752 0.6455 0.6914; neighbours 3 Mn at 1.85–2.32 Å
F ×1 at 0.7389 0.1229 0.1319; neighbours 3 Mn at 1.96–2.33 Å
F ×1 at 0.7295 0.3667 0.3123; neighbours 3 Mn at 2.03–2.11 Å
F ×1 at 0.7335 0.4085 0.6406; neighbours 3 Mn at 2.03–2.10 Å
F ×1 at 0.7537 0.6076 0.8187; neighbours 3 Mn at 1.95–2.15 Å
F ×1 at 0.7524 0.3768 0.9837; neighbours 3 Mn at 1.98–2.16 Å
F ×1 at 0.2692 0.5775 0.3553; neighbours 3 Mn at 2.01–2.41 Å
F ×1 at 0.2227 0.3952 0.5333; neighbours 3 Mn at 1.95–2.13 Å
F ×1 at 0.2785 0.3858 0.8704; neighbours 3 Mn at 2.02–2.15 Å
F ×1 at 0.2422 0.8921 0.1952; neighbours 3 Mn at 2.06–2.09 Å
F ×1 at 0.1885 0.8710 0.5172; neighbours 3 Mn at 1.94–2.20 Å
F ×1 at 0.2260 0.1032 0.3723; neighbours 3 Mn at 2.00–2.18 Å
F ×1 at 0.2442 0.1378 0.0239; neighbours 3 Mn at 2.03–2.24 Å
F ×1 at 0.2674 0.8804 0.8480; neighbours 3 Mn at 1.99–2.20 Å
F ×1 at 0.2330 0.1353 0.6746; neighbours 3 Mn at 1.93–2.14 Å
Volume 198.4 Å³ per formula unit, formation energy −4169 kJ/mol


Relaxed crystal structure (±0.03 eV/atom)

Mn2O3F
Space group C2/m (No. 12), 48 atoms in the conventional cell
Cell: a = 18.010 Å, b = 5.870 Å, c = 4.466 Å, β = 92.10 °
Mn ×4; neighbours 5 O at 1.84–1.90 Å, 1 F at 1.94 Å
Mn ×2; neighbours 6 O at 1.90–1.98 Å
Mn ×2; neighbours 2 F at 1.83 Å, 4 O at 1.88 Å
Mn ×8; neighbours 4 O at 1.90–1.93 Å, 2 F at 2.04 Å
O ×4; neighbours 3 Mn at 1.84–1.93 Å
O ×4; neighbours 3 Mn at 1.90–1.98 Å
O ×8; neighbours 3 Mn at 1.89–1.91 Å
O ×8; neighbours 3 Mn at 1.88–1.92 Å
F ×4; neighbours 3 Mn at 1.94–2.04 Å
F ×4; neighbours 3 Mn at 1.83–2.05 Å
Volume 59.0 Å³ per formula unit, formation energy -2.042 eV/atom